# Crystal structures (calculated, ±0.05 eV per atom)

RbBi3
Space group P2_1/m (No. 11), 8 atoms in the conventional cell
Cell: a = 5.825 Å, b = 8.051 Å, c = 6.840 Å, β = 111.49 °
Rb ×2 at 0.6027 0.7500 0.1944; neighbours 15 Bi at 3.67–4.50 Å, 2 Rb at 4.73 Å
Bi ×4 at 0.1330 0.4467 0.2340; neighbours 4 Bi at 3.12–3.51 Å, 5 Rb at 3.75–4.50 Å
Bi ×2 at 0.2461 0.7500 0.6263; neighbours 4 Bi at 3.14–3.51 Å, 5 Rb at 3.67–4.21 Å
Volume 149.2 Å³ per formula unit, formation energy -0.76 eV per formula unit

---

CuH6CNI3
Space group P2_1/c (No. 14), 48 atoms in the conventional cell
Cell: a = 8.786 Å, b = 7.994 Å, c = 14.347 Å, β = 126.84 °
Cu ×2 at 0.5000 0.5000 0.5000; neighbours 4 I at 2.56–2.58 Å
Cu ×2 at 0.0000 0.0000 0.5000; neighbours 4 I at 2.44–3.19 Å
H ×4 at 0.1664 0.4637 0.8139; neighbours 1 N at 1.02 Å
H ×4 at 0.0362 0.0248 0.1704; neighbours 1 N at 1.03 Å
H ×4 at 0.1540 0.6426 0.7513; neighbours 1 N at 1.03 Å
H ×4 at 0.4553 0.5062 0.8340; neighbours 1 C at 1.09 Å
H ×4 at 0.3165 0.9759 0.1795; neighbours 1 C at 1.08 Å
H ×4 at 0.3269 0.3296 0.7441; neighbours 1 C at 1.09 Å
C ×4 at 0.3277 0.4649 0.7514; neighbours 3 H at 1.08 Å, 1 N at 1.48 Å
I ×4 at 0.7181 0.4627 0.7231; neighbours 2 Cu at 2.58–3.19 Å
I ×4 at 0.2856 0.2655 0.4827; neighbours 1 Cu at 2.56 Å
I ×4 at 0.8256 0.2261 0.5121; neighbours 1 Cu at 2.44 Å
N ×4 at 0.1601 0.5152 0.7463; neighbours 3 H at 1.02 Å, 1 C at 1.48 Å
Volume 201.6 Å³ per formula unit, formation energy -3.36 eV per formula unit

---

BaMn4O7
Space group Cc (No. 9), 48 atoms in the conventional cell
Cell: a = 6.886 Å, b = 11.446 Å, c = 9.632 Å, β = 93.07 °
Ba ×4 at 0.9912 0.6379 0.4449; neighbours 7 O at 2.53–3.17 Å
Mn ×4 at 0.9987 0.8482 0.8656; neighbours 5 O at 1.81–2.16 Å, 1 Mn at 2.79 Å
Mn ×4 at 0.2350 0.4101 0.2973; neighbours 4 O at 1.98–2.23 Å
Mn ×4 at 0.7278 0.3794 0.2752; neighbours 5 O at 1.82–2.42 Å
Mn ×4 at 0.0237 0.9683 0.5566; neighbours 4 O at 1.76–1.81 Å, 1 Mn at 2.79 Å
O ×4 at 0.6549 0.4030 0.0278; neighbours 3 Mn at 1.76–2.42 Å, 1 Ba at 2.53 Å
O ×4 at 0.3159 0.5272 0.4637; neighbours 3 Mn at 1.78–2.15 Å, 1 Ba at 2.57 Å
O ×4 at 0.0891 0.8543 0.4461; neighbours 2 Mn at 1.76–1.97 Å, 1 Ba at 2.57 Å
O ×4 at 0.5094 0.4966 0.2392; neighbours 4 Mn at 1.81–2.23 Å
O ×4 at 0.9581 0.5412 0.7513; neighbours 2 Mn at 1.85–2.01 Å, 2 Ba at 2.77–3.17 Å
O ×4 at 0.7941 0.2253 0.2691; neighbours 2 Mn at 1.82–1.85 Å, 1 Ba at 2.93 Å
O ×4 at 0.1984 0.2393 0.3087; neighbours 2 Mn at 1.81–1.98 Å, 1 Ba at 2.62 Å
Volume 189.5 Å³ per formula unit, formation energy -23.37 eV per formula unit

---

CuMn2O4
Space group Cm (No. 8), 140 atoms in the conventional cell
Cell: a = 10.579 Å, b = 5.761 Å, c = 24.514 Å, β = 102.25 °
Mn ×2 at 0.4890 0.5000 0.0035; neighbours 4 O at 2.00–2.02 Å
Mn ×2 at 0.5912 0.0000 0.8037; neighbours 4 O at 2.00–2.02 Å
Mn ×4 at 0.8740 0.2525 0.8753; neighbours 6 O at 1.89–1.95 Å
Mn ×2 at 0.6926 0.5000 0.6039; neighbours 4 O at 2.00–2.02 Å
Mn ×2 at 0.8220 0.5000 0.9747; neighbours 6 O at 1.93–2.22 Å
Mn ×4 at 0.4753 0.2526 0.6755; neighbours 6 O at 1.89–1.95 Å
Mn ×2 at 0.4229 0.5000 0.7748; neighbours 6 O at 1.93–2.23 Å
Mn ×2 at 0.2941 0.5000 0.4014; neighbours 4 O at 2.02–2.08 Å
Mn ×4 at 0.5771 0.7529 0.4761; neighbours 6 O at 1.89–1.96 Å
Mn ×2 at 0.5237 0.0000 0.5751; neighbours 6 O at 1.92–2.23 Å
Mn ×4 at 0.1753 0.7515 0.2739; neighbours 6 O at 1.91–2.18 Å
Mn ×2 at 0.6179 0.5000 0.3754; neighbours 6 O at 1.92–2.20 Å
Mn ×2 at 0.4269 0.5000 0.2741; neighbours 6 O at 1.91–2.02 Å
Mn ×4 at 0.2719 0.2515 0.0749; neighbours 6 O at 1.90–1.95 Å
Mn ×2 at 0.2315 0.5000 0.1734; neighbours 6 O at 1.93–2.21 Å
Cu ×2 at 0.6554 0.0000 0.9472; neighbours 4 O at 1.98–2.03 Å
Cu ×2 at 0.7567 0.5000 0.7473; neighbours 4 O at 1.99–2.03 Å
Cu ×2 at 0.6241 0.5000 0.8757; neighbours 6 O at 1.98–2.30 Å
Cu ×2 at 0.3586 0.5000 0.5474; neighbours 4 O at 1.99–2.02 Å
Cu ×2 at 0.7253 0.0000 0.6758; neighbours 6 O at 1.98–2.30 Å
Cu ×2 at 0.4467 0.0000 0.3491; neighbours 4 O at 1.96–1.98 Å
Cu ×2 at 0.4045 0.0000 0.1992; neighbours 4 O at 1.92–1.98 Å
Cu ×2 at 0.3260 0.0000 0.4750; neighbours 6 O at 1.99–2.28 Å
Cu ×2 at 0.5557 0.5000 0.1482; neighbours 4 O at 2.01–2.05 Å
Cu ×2 at 0.5233 0.0000 0.0764; neighbours 6 O at 1.98–2.30 Å
O ×2 at 0.4640 0.0000 0.9195; neighbours 3 Mn at 1.92–2.22 Å, 1 Cu at 1.99 Å
O ×4 at 0.7452 0.2737 0.9197; neighbours 2 Mn at 1.92 Å, 2 Cu at 1.98–2.03 Å
O ×2 at 0.7933 0.5000 0.8301; neighbours 2 Mn at 1.89 Å, 2 Cu at 1.99–2.30 Å
O ×2 at 0.5653 0.5000 0.7198; neighbours 3 Mn at 1.92–2.23 Å, 1 Cu at 1.99 Å
O ×4 at 0.5042 0.2758 0.8303; neighbours 3 Mn at 1.94–2.01 Å, 1 Cu at 1.98 Å
O ×2 at 0.9570 0.0000 0.9201; neighbours 3 Mn at 1.92–2.00 Å, 1 Cu at 2.26 Å
O ×2 at 0.3946 0.5000 0.6303; neighbours 2 Mn at 1.89 Å, 2 Cu at 1.99–2.30 Å
O ×4 at 0.8464 0.7738 0.7199; neighbours 2 Mn at 1.92 Å, 2 Cu at 1.98–2.03 Å
O ×2 at 0.7856 0.0000 0.8304; neighbours 4 Mn at 1.94–2.19 Å
O ×2 at 0.6671 0.0000 0.5201; neighbours 3 Mn at 1.91–2.23 Å, 1 Cu at 1.99 Å
O ×4 at 0.6054 0.7757 0.6304; neighbours 3 Mn at 1.94–2.01 Å, 1 Cu at 1.98 Å
O ×2 at 0.4955 0.0000 0.4311; neighbours 2 Mn at 1.89 Å, 2 Cu at 1.96–2.28 Å
O ×2 at 0.5584 0.0000 0.7203; neighbours 3 Mn at 1.92–2.00 Å, 1 Cu at 2.26 Å
O ×4 at 0.4476 0.7743 0.5201; neighbours 2 Mn at 1.92 Å, 2 Cu at 1.99–2.02 Å
O ×2 at 0.3870 0.0000 0.6307; neighbours 4 Mn at 1.94–2.19 Å
O ×2 at 0.2569 0.0000 0.3201; neighbours 3 Mn at 1.91–2.20 Å, 1 Cu at 1.98 Å
O ×4 at 0.7056 0.2740 0.4294; neighbours 3 Mn at 1.95–2.03 Å, 1 Cu at 1.99 Å
O ×2 at 0.6613 0.5000 0.5204; neighbours 3 Mn at 1.92–2.00 Å, 1 Cu at 2.26 Å
O ×2 at 0.5674 0.5000 0.2330; neighbours 3 Mn at 1.97 Å, 1 Cu at 2.05 Å
O ×4 at 0.5264 0.2791 0.3232; neighbours 3 Mn at 1.91–2.18 Å, 1 Cu at 1.98 Å
O ×2 at 0.4870 0.5000 0.4323; neighbours 4 Mn at 1.94–2.16 Å
O ×2 at 0.3637 0.5000 0.1175; neighbours 3 Mn at 1.91–2.16 Å, 1 Cu at 2.01 Å
O ×4 at 0.3260 0.2788 0.2257; neighbours 3 Mn at 1.91–2.18 Å, 1 Cu at 1.98 Å
O ×2 at 0.2818 0.5000 0.3158; neighbours 4 Mn at 1.98–2.08 Å
O ×4 at 0.1447 0.2733 0.1202; neighbours 2 Mn at 1.92 Å, 2 Cu at 1.98–2.03 Å
O ×2 at 0.1902 0.5000 0.0298; neighbours 2 Mn at 1.90 Å, 2 Cu at 1.98–2.30 Å
O ×2 at 0.5924 0.0000 0.2289; neighbours 3 Mn at 1.92–2.21 Å, 1 Cu at 1.97 Å
O ×4 at 0.4029 0.7767 0.0301; neighbours 3 Mn at 1.93–2.01 Å, 1 Cu at 1.99 Å
O ×2 at 0.3539 0.0000 0.1194; neighbours 2 Mn at 1.91 Å, 2 Cu at 1.92–2.26 Å
O ×2 at 0.1835 0.0000 0.0299; neighbours 4 Mn at 1.94–2.20 Å
Volume 73.0 Å³ per formula unit, formation energy -11.67 eV per formula unit

---

UP2O7
Space group Pna2_1 (No. 33), 80 atoms in the conventional cell
Cell: a = 11.507 Å, b = 12.766 Å, c = 7.052 Å
U ×4 at 0.3637 0.8116 0.7077; neighbours 8 O at 2.24–2.61 Å
U ×4 at 0.9740 0.8271 0.2082; neighbours 8 O at 2.23–2.71 Å
P ×4 at 0.1702 0.5942 0.6623; neighbours 4 O at 1.48–1.58 Å
P ×4 at 0.3292 0.0910 0.7396; neighbours 4 O at 1.51–1.62 Å
P ×4 at 0.7943 0.6293 0.2119; neighbours 4 O at 1.49–1.58 Å
P ×4 at 0.5476 0.6176 0.7116; neighbours 4 O at 1.51–1.56 Å
O ×4 at 0.2048 0.5630 0.4563; neighbours 2 P at 1.56–1.62 Å
O ×4 at 0.1607 0.4846 0.7634; neighbours 2 P at 1.58 Å
O ×4 at 0.0539 0.6438 0.6724; neighbours 1 P at 1.48 Å, 1 U at 2.28 Å
O ×4 at 0.2673 0.6557 0.7460; neighbours 1 P at 1.49 Å, 1 U at 2.29 Å
O ×4 at 0.3725 0.9879 0.6639; neighbours 1 P at 1.51 Å, 1 U at 2.27 Å
O ×4 at 0.4219 0.1743 0.7443; neighbours 1 P at 1.51 Å, 1 U at 2.30 Å
O ×4 at 0.7838 0.8724 0.1549; neighbours 1 P at 1.51 Å, 1 U at 2.29 Å
O ×4 at 0.9931 0.8223 0.8819; neighbours 1 P at 1.56 Å, 2 U at 2.31–2.58 Å
O ×4 at 0.9822 0.8356 0.5383; neighbours 1 P at 1.55 Å, 2 U at 2.33–2.61 Å
O ×4 at 0.0247 0.9985 0.7301; neighbours 1 P at 1.51 Å, 1 U at 2.23 Å
O ×4 at 0.1768 0.8594 0.6987; neighbours 1 P at 1.52 Å, 1 U at 2.24 Å
O ×4 at 0.3595 0.8327 0.0363; neighbours 1 P at 1.53 Å, 2 U at 2.33–2.71 Å
O ×4 at 0.1658 0.8750 0.1892; neighbours 1 P at 1.49 Å, 1 U at 2.29 Å
O ×4 at 0.3382 0.8036 0.3771; neighbours 1 P at 1.53 Å, 2 U at 2.35–2.58 Å
Volume 129.5 Å³ per formula unit, formation energy -29.31 eV per formula unit

---

Li2BiCPO7
Space group P2_1 (No. 4), 24 atoms in the conventional cell
Cell: a = 4.760 Å, b = 6.836 Å, c = 9.063 Å, β = 99.64 °
Li ×2 at 0.6364 0.3685 0.0700; neighbours 4 O at 1.93–2.20 Å
Li ×2 at 0.1839 0.0846 0.2263; neighbours 4 O at 1.90–1.95 Å
Bi ×2 at 0.7265 0.7219 0.3438; neighbours 7 O at 2.26–2.90 Å
P ×2 at 0.7286 0.2142 0.3853; neighbours 4 O at 1.53 Å
C ×2 at 0.9053 0.7590 0.0506; neighbours 3 O at 1.26–1.31 Å
O ×2 at 0.6526 0.6897 0.0627; neighbours 1 C at 1.31 Å, 2 Li at 2.07–2.20 Å, 1 Bi at 2.52 Å
O ×2 at 0.0129 0.2625 0.0746; neighbours 1 C at 1.26 Å, 2 Li at 1.91 Å
O ×2 at 0.0624 0.8228 0.1697; neighbours 1 C at 1.28 Å, 1 Li at 1.92 Å, 1 Bi at 2.52 Å
O ×2 at 0.5783 0.0409 0.2982; neighbours 1 P at 1.53 Å, 1 Li at 1.90 Å, 1 Bi at 2.31 Å
O ×2 at 0.6349 0.3965 0.2909; neighbours 1 P at 1.54 Å, 1 Li at 2.01 Å, 1 Bi at 2.30 Å
O ×2 at 0.3352 0.7289 0.4546; neighbours 1 P at 1.53 Å, 2 Bi at 2.26–2.90 Å
O ×2 at 0.0539 0.1833 0.4048; neighbours 1 P at 1.54 Å, 1 Li at 1.95 Å, 1 Bi at 2.36 Å
Volume 145.4 Å³ per formula unit, formation energy -24.67 eV per formula unit